Reaction energies between solids at 0 K (computed, machine-learned potential)

3 BaTe + 2 ScCl3 = 3 BaCl2 + Sc2Te3   -167 ± 40 kJ/mol
2 MgO + ZrCl4 = 2 MgCl2 + ZrO2   -191 ± 14 kJ/mol

CaTe + CdS ⟶ CaS + CdTe
Formation energies (kJ/mol): CaTe -365.5; CdS -154.5; CaS -475.2; CdTe -102.5.
ΔE = 1×(-475.2) + 1×(-102.5) − 1×(-365.5) − 1×(-154.5) ≈ -58 ± 12 kJ/mol

2 MgO + HfSe2 ⟶ 2 MgSe + HfO2
Formation energies (kJ/mol): MgO -603.7; HfSe2 -444.5; MgSe -293.7; HfO2 -1122.2.
ΔE = 2×(-293.7) + 1×(-1122.2) − 2×(-603.7) − 1×(-444.5) ≈ -58 ± 20 kJ/mol

4 ScF3 + 3 HfI4 ⟶ 4 ScI3 + 3 HfF4
Formation energies (kJ/mol): ScF3 -1652.7; HfI4 -496.3; ScI3 -501.3; HfF4 -1941.1.
ΔE = 4×(-501.3) + 3×(-1941.1) − 4×(-1652.7) − 3×(-496.3) ≈ 271 ± 20 kJ/mol

3 BaI2 + Y2Se3 ⟶ 3 BaSe + 2 YI3
Formation energies (kJ/mol): BaI2 -610.2; Y2Se3 -1059.7; BaSe -462.1; YI3 -631.4.
ΔE = 3×(-462.1) + 2×(-631.4) − 3×(-610.2) − 1×(-1059.7) ≈ 241 ± 40 kJ/mol

Ag2O + SrS ⟶ Ag2S + SrO
Formation energies (kJ/mol): Ag2O -34.8; SrS -479.6; Ag2S -29.8; SrO -593.2.
ΔE = 1×(-29.8) + 1×(-593.2) − 1×(-34.8) − 1×(-479.6) ≈ -109 ± 11 kJ/mol

2 Ga2S3 + 3 HfCl4 ⟶ 4 GaCl3 + 3 HfS2
Formation energies (kJ/mol): Ga2S3 -418.42; HfCl4 -1003.13; GaCl3 -522.07; HfS2 -515.11.
ΔE = 4×(-522.07) + 3×(-515.11) − 2×(-418.42) − 3×(-1003.13) ≈ 213 ± 60 kJ/mol

2 AgI + SrF2 → 2 AgF + SrI2   3.94 ± 0.05 eV
Cs2Te + BeS → Cs2S + BeTe   1.49 ± 0.15 eV
3 BaO + Lu2Se3 → 3 BaSe + Lu2O3   -6.45 ± 0.3 eV
2 Li3N + 3 ZnO → 3 Li2O + Zn3N2   -4.49 ± 0.5 eV
3 MgI2 + 2 LuBr3 → 3 MgBr2 + 2 LuI3   -0.13 ± 0.12 eV
2 BaS + ZrBr4 → 2 BaBr2 + ZrS2   -3.69 ± 0.2 eV
2 Ag3N + 3 ZnSe → 3 Ag2Se + Zn3N2   -2.59 ± 0.5 eV
6 Ag2O + Zr3N4 → 4 Ag3N + 3 ZrO2   -7.04 ± 0.9 eV

3 ZnBr2 + Gd2Se3 = 3 ZnSe + 2 GdBr3   -36 ± 10 kcal/mol
3 Na2O + Sr3N2 = 2 Na3N + 3 SrO   -22 ± 11 kcal/mol
Na2O + BaBr2 = 2 NaBr + BaO   -24 ± 2 kcal/mol

2 AgCl + ZnBr2 ⟶ 2 AgBr + ZnCl2   -0.34 ± 0.05 eV
3 Rb2Se + 2 ScBr3 ⟶ 6 RbBr + Sc2Se3   -8.03 ± 0.5 eV
LiI + AgF ⟶ LiF + AgI   -2.13 ± 0.03 eV
3 MgTe + 2 NdF3 ⟶ 3 MgF2 + Nd2Te3   -1.99 ± 0.4 eV
6 LiCl + Sr3N2 ⟶ 2 Li3N + 3 SrCl2   -1.05 ± 0.6 eV
Li3N + LaF3 ⟶ 3 LiF + LaN   -2.48 ± 0.3 eV
2 La2Se3 + 3 HfTe2 ⟶ 2 La2Te3 + 3 HfSe2   -0.17 ± 0.6 eV
3 Li2Te + 2 Na3N ⟶ 2 Li3N + 3 Na2Te   -4.30 ± 0.6 eV

3 Cs2Se + Al2Te3 → 3 Cs2Te + Al2Se3   -1.84 ± 0.4 eV
Na2S + SrTe → Na2Te + SrS   -0.41 ± 0.15 eV
6 AgCl + Mg3N2 → 2 Ag3N + 3 MgCl2   -0.94 ± 0.6 eV
3 BaCl2 + 2 YI3 → 3 BaI2 + 2 YCl3   -0.09 ± 0.12 eV
3 CaI2 + Y2S3 → 3 CaS + 2 YI3   1.02 ± 0.3 eV
3 BeTe + Al2O3 → 3 BeO + Al2Te3   -1.00 ± 0.3 eV